# Crystal structures (calculated, from a machine-learned potential, ±0.7 kcal/mol per atom)

Ba3NiRu2O9
Space group P6_3/mmc (No. 194), 30 atoms in the conventional cell
Cell: a = 5.723 Å, c = 14.059 Å
Ba ×4 at 0.6667 0.3333 0.9100; neighbours 12 O at 2.86–2.92 Å
Ba ×2 at 0.0000 0.0000 0.2500; neighbours 12 O at 2.87–2.89 Å
Ni ×2 at 0.0000 0.0000 0.0000; neighbours 6 O at 2.05 Å
Ru ×4 at 0.6667 0.3333 0.1532; neighbours 6 O at 1.90–2.03 Å, 1 Ru at 2.72 Å
O ×12 at 0.1701 0.3403 0.9171; neighbours 1 Ru at 1.90 Å, 1 Ni at 2.05 Å, 4 Ba at 2.86–2.92 Å
O ×6 at 0.0305 0.5152 0.7500; neighbours 2 Ru at 2.03 Å, 4 Ba at 2.87–2.88 Å
Volume 199.4 Å³ per formula unit, formation energy -701 kcal/mol
Same arrangement of atoms: Ba3InIr2O9, Ba3Cr2WO9, LiBa3Os2O9, Ba3Cr2MoO9

Ca2CrTa2O8
Space group P-1 (No. 2), 26 atoms in the conventional cell
Cell: a = 5.345 Å, b = 6.534 Å, c = 9.734 Å, α = 105.83 °, β = 90.71 °, γ = 91.98 °
Ca ×2 at 0.7546 0.4479 0.5796; neighbours 8 O at 2.23–3.03 Å
Ca ×2 at 0.7503 0.8788 0.4120; neighbours 10 O at 2.21–3.15 Å
Ta ×2 at 0.7524 0.2805 0.2278; neighbours 6 O at 1.89–2.20 Å
Ta ×2 at 0.7607 0.0020 0.7671; neighbours 6 O at 1.84–2.25 Å
Cr ×2 at 0.7396 0.6556 0.0094; neighbours 5 O at 1.99–2.43 Å
O ×2 at 0.0910 0.2267 0.1436; neighbours 2 Ta at 2.00–2.10 Å, 1 Cr at 2.06 Å, 1 Ca at 3.03 Å
O ×2 at 0.4312 0.0106 0.8564; neighbours 2 Ta at 1.97–2.06 Å, 1 Cr at 2.43 Å, 1 Ca at 3.05 Å
O ×2 at 0.5947 0.4274 0.1095; neighbours 1 Ta at 1.90 Å, 2 Cr at 2.09–2.12 Å
O ×2 at 0.9607 0.2306 0.8666; neighbours 1 Ta at 1.84 Å, 1 Cr at 1.99 Å, 1 Ca at 3.06 Å
O ×2 at 0.4838 0.2657 0.3689; neighbours 2 Ta at 2.02–2.25 Å, 4 Ca at 2.25–3.07 Å
O ×2 at 0.0223 0.8549 0.6299; neighbours 2 Ta at 2.03–2.20 Å, 4 Ca at 2.22–2.89 Å
O ×2 at 0.3349 0.8649 0.3769; neighbours 1 Ta at 1.91 Å, 4 Ca at 2.23–3.15 Å
O ×2 at 0.1626 0.4618 0.6326; neighbours 1 Ta at 1.89 Å, 3 Ca at 2.21–2.34 Å
Volume 163.4 Å³ per formula unit, formation energy -901 kcal/mol

NaV2O4
Space group C2/c (No. 15), 28 atoms in the conventional cell
Cell: a = 8.649 Å, b = 8.126 Å, c = 6.102 Å, β = 133.55 °
Na ×4 at 0.5000 0.3779 0.2500; neighbours 4 O at 2.13 Å
V ×4 at 0.2500 0.2500 0.5000; neighbours 6 O at 1.98–2.07 Å
V ×4 at 0.0000 0.5000 0.0000; neighbours 6 O at 1.88–1.99 Å
O ×8 at 0.4977 0.2295 0.5355; neighbours 3 V at 1.88–2.07 Å, 1 Na at 2.13 Å
O ×8 at 0.2959 0.0086 0.5512; neighbours 3 V at 1.98 Å, 1 Na at 2.14 Å
Volume 77.7 Å³ per formula unit, formation energy -387 kcal/mol

BaSrNdNbO6
Space group P4_2 (No. 77), 40 atoms in the conventional cell
Cell: a = 8.435 Å, c = 8.456 Å
Ba ×2 at 0.5000 0.5000 0.0163; neighbours 12 O at 2.73–3.59 Å
Ba ×2 at 0.0000 0.0000 0.4820; neighbours 12 O at 2.65–3.56 Å
Sr ×2 at 0.5000 0.0000 0.4968; neighbours 8 O at 2.50–3.08 Å
Sr ×2 at 0.0000 0.5000 0.5453; neighbours 8 O at 2.51–3.09 Å
Nd ×4 at 0.7549 0.7453 0.2542; neighbours 6 O at 2.27–2.38 Å
Nb ×4 at 0.2523 0.2481 0.7513; neighbours 6 O at 1.97–2.04 Å
O ×4 at 0.4825 0.7166 0.2765; neighbours 1 Nb at 2.01 Å, 1 Nd at 2.32 Å, 2 Ba at 2.73–2.86 Å, 2 Sr at 3.03–3.09 Å
O ×4 at 0.5220 0.7803 0.6971; neighbours 1 Nb at 1.97 Å, 1 Nd at 2.32 Å, 1 Sr at 2.52 Å, 2 Ba at 2.82–3.59 Å
O ×4 at 0.7123 0.7869 0.9787; neighbours 1 Nb at 1.97 Å, 1 Nd at 2.38 Å, 1 Sr at 2.60 Å, 2 Ba at 3.02 Å
O ×4 at 0.2891 0.7914 0.0184; neighbours 1 Nb at 2.03 Å, 1 Nd at 2.27 Å, 1 Sr at 2.51 Å, 2 Ba at 3.02 Å
O ×4 at 0.0214 0.7914 0.2155; neighbours 1 Nb at 1.97 Å, 1 Nd at 2.30 Å, 2 Ba at 2.65–2.86 Å, 1 Sr at 3.08 Å
O ×4 at 0.9829 0.7104 0.7885; neighbours 1 Nb at 2.04 Å, 1 Nd at 2.34 Å, 2 Sr at 2.50–2.72 Å, 2 Ba at 2.94–3.56 Å
Volume 150.4 Å³ per formula unit, formation energy -772 kcal/mol
Same arrangement of atoms: KCaEuWO6, BaCeEuHfO6, KPrEuWO6, BaCaGdSbO6